Relaxed crystal structure (computed, machine-learned potential, ±3 kJ/mol per atom)

### ZnW2O5
Space group Cmcm (No. 63), 32 atoms in the conventional cell
Cell: a = 3.627 Å, b = 11.472 Å, c = 10.505 Å
Zn ×4; neighbours 4 O at 1.99 Å
W ×8; neighbours 5 O at 1.74–2.44 Å, 1 W at 2.49 Å
O ×4; neighbours 2 Zn at 1.99 Å, 2 W at 2.13 Å
O ×8; neighbours 3 W at 1.96–2.44 Å
O ×8; neighbours 1 W at 1.74 Å, 1 Zn at 2.00 Å
Volume 109.3 Å³ per formula unit, formation energy -1338 kJ/mol